# HfOsSi polymorphs (calculated, machine-learned potential, ±1.9 kJ/mol)

a) P-62m, 46.4 Å³ per formula unit, energy above the lowest 3.9 kJ/mol; a = 6.589 Å, c = 3.703 Å
   Hf (0.000, 0.415, 0.000): 5 Si at 2.71–2.74 Å, 6 Os at 2.90–3.02 Å, 6 Hf at 3.43–3.70 Å
   Si (0.333, 0.667, 0.500): 3 Os at 2.53 Å, 6 Hf at 2.71 Å
   Si (0.000, 0.000, 0.000): 6 Os at 2.46 Å, 3 Hf at 2.74 Å
   Os (0.000, 0.754, 0.500): 4 Si at 2.46–2.53 Å, 2 Os at 2.81 Å, 6 Hf at 2.90–3.02 Å
b) Ima2, 46.3 Å³ per formula unit, energy above the lowest 0.0 kJ/mol; a = 7.353 Å, b = 11.399 Å, c = 6.627 Å
   Hf (0.750, 0.698, 0.706): 5 Si at 2.69–2.90 Å, 6 Os at 2.85–2.92 Å, 6 Hf at 3.40–3.69 Å
   Hf (0.250, 0.781, 0.226): 6 Si at 2.69–3.42 Å, 6 Os at 2.90–3.26 Å, 6 Hf at 3.31–3.69 Å
   Hf (0.250, 0.997, 0.584): 5 Si at 2.70–2.73 Å, 6 Os at 2.88–3.14 Å, 6 Hf at 3.31–3.68 Å
   Si (0.506, 0.668, 0.005): 3 Os at 2.52–2.55 Å, 6 Hf at 2.69–2.72 Å
   Si (0.250, 0.975, 0.994): 6 Os at 2.45–2.51 Å, 4 Hf at 2.69–3.42 Å
   Os (0.527, 0.876, 0.879): 4 Si at 2.45–2.53 Å, 3 Os at 2.84–3.28 Å, 6 Hf at 2.85–3.26 Å
   Os (0.000, 0.000, 0.250): 4 Si at 2.51–2.55 Å, 2 Os at 2.84 Å, 6 Hf at 2.88–3.10 Å


# HfP2O7 polymorphs (±6 kJ/mol)

1) P2_1/c, 144.8 Å³ per formula unit, energy above the lowest 0.0 kJ/mol
   Hf: 6 O at 2.04–2.07 Å
   P: 4 O at 1.50–1.59 Å
   O: 1 to 2 P at 1.50–1.59 Å, 0 to 1 Hf at 2.04–2.07 Å
2) Pa-3, 148.1 Å³ per formula unit, energy above the lowest 18.8 kJ/mol
   Hf: 6 O at 2.04 Å
   P: 4 O at 1.50–1.57 Å
   O: 1 to 2 P at 1.50–1.57 Å, 0 to 1 Hf at 2.04 Å
3) P-1, 143.7 Å³ per formula unit, energy above the lowest 16.7 kJ/mol
   Hf: 6 O at 2.05–2.07 Å
   P: 4 O at 1.50–1.60 Å
   O: 1 to 2 P at 1.50–1.60 Å, 0 to 1 Hf at 2.05–2.07 Å


# HfPt2Al polymorphs (±3 kJ/mol)

1) P6_3/mmc, 69.3 Å³ per formula unit, relative energy 120.3 kJ/mol
   Hf: 6 Pt at 2.70 Å, 6 Al at 3.26 Å, 2 Hf at 3.86 Å
   Al: 8 Pt at 2.54–2.94 Å, 6 Hf at 3.26 Å
   Pt: 4 Al at 2.54–2.94 Å, 4 Pt at 2.64–2.90 Å, 3 Hf at 2.70 Å
2) Fm-3m, 65.0 Å³ per formula unit, relative energy 63.7 kJ/mol
   Hf: 8 Pt at 2.76 Å, 6 Al at 3.19 Å
   Al: 8 Pt at 2.76 Å, 6 Hf at 3.19 Å
   Pt: 4 Al at 2.76 Å, 4 Hf at 2.76 Å, 6 Pt at 3.19 Å
3) P6_3/mmc, 66.6 Å³ per formula unit, relative energy 0.0 kJ/mol
   Hf: 8 Pt at 2.81–2.89 Å, 6 Al at 3.25 Å, 6 Hf at 4.23 Å
   Al: 6 Pt at 2.56 Å, 6 Hf at 3.25 Å
   Pt: 3 Al at 2.56 Å, 4 Pt at 2.78–2.87 Å, 4 Hf at 2.81–2.89 Å


# HfRh2Zn polymorphs (±0.6 kcal/mol)

a) P4/mmm, 59.5 Å³ per formula unit, energy above the lowest 3.6 kcal/mol; a = 4.203 Å, c = 3.372 Å
   Hf (0.000, 0.000, 0.000): 8 Rh at 2.69 Å, 4 Zn at 2.97 Å, 6 Hf at 3.37–4.20 Å
   Zn (0.500, 0.500, 0.000): 8 Rh at 2.69 Å, 4 Hf at 2.97 Å
   Rh (0.500, 0.000, 0.500): 4 Zn at 2.69 Å, 4 Hf at 2.69 Å, 6 Rh at 2.97–3.37 Å
b) Fm-3m, 59.7 Å³ per formula unit, energy above the lowest 0.0 kcal/mol; a = 6.206 Å
   Hf (0.000, 0.000, 0.000): 8 Rh at 2.69 Å, 6 Zn at 3.10 Å
   Zn (0.000, 0.500, 0.000): 8 Rh at 2.69 Å, 6 Hf at 3.10 Å
   Rh (0.750, 0.750, 0.750): 4 Zn at 2.69 Å, 4 Hf at 2.69 Å, 6 Rh at 3.10 Å


# HfRu3 polymorphs

a) Pm-3m, 60.0 Å³ per formula unit, relative energy 0.0 kcal/mol; a = 3.915 Å
   Hf (0.500, 0.500, 0.500): 12 Ru at 2.77 Å, 6 Hf at 3.92 Å
   Ru (0.000, 0.000, 0.500): 4 Hf at 2.77 Å, 8 Ru at 2.77 Å
b) P6_3/mmc, 60.2 Å³ per formula unit, relative energy 1.5 kcal/mol; a = 5.606 Å, c = 4.423 Å
   Hf (0.667, 0.333, 0.250): 12 Ru at 2.75–2.80 Å, 6 Hf at 3.92 Å
   Ru (0.328, 0.164, 0.750): 8 Ru at 2.73–2.84 Å, 4 Hf at 2.75–2.80 Å


# HfSO polymorphs (±1.9 kJ/mol)

A) P2_13, 45.2 Å³ per formula unit, relative energy 0.0 kJ/mol
   Hf: 3 O at 2.07 Å, 4 S at 2.58–2.70 Å
   S: 4 Hf at 2.58–2.70 Å
   O: 3 Hf at 2.07 Å
B) P4/nmm, 39.9 Å³ per formula unit, relative energy 4.7 kJ/mol
   Hf: 4 O at 2.17 Å, 5 S at 2.73 Å
   S: 5 Hf at 2.73 Å
   O: 4 Hf at 2.17 Å